## Relaxed crystal structures (computed, from a machine-learned potential, ±3 kJ/mol per atom)

Li2CoSiO4
Space group I-42m (No. 121), 16 atoms in the conventional cell
Cell: a = 4.329 Å, c = 8.528 Å
Li ×4 at 0.0000 0.5000 0.2500
Co ×2 at 0.5000 0.5000 0.0000
Si ×2 at 0.0000 0.0000 0.0000
O ×8 at 0.2166 0.2166 0.1123
Volume 79.9 Å³ per formula unit, formation energy -1899 kJ/mol
Same arrangement of atoms: MnAg2GeTe4, Li2MnSiO4, Cd2CuGaSe4

Li2CoSiO4
Space group C222_1 (No. 20), 32 atoms in the conventional cell
Cell: a = 7.223 Å, b = 7.525 Å, c = 6.203 Å
Li ×4 at 0.8181 0.0000 0.5000
Li ×4 at 0.0000 0.6877 0.7500
Co ×4 at 0.0000 0.6784 0.2500
Si ×4 at 0.8251 0.0000 0.0000
O ×8 at 0.6973 0.9968 0.2167
O ×8 at 0.9644 0.8288 0.9993
Volume 84.3 Å³ per formula unit, formation energy -1907 kJ/mol